Relaxed crystal structures (calculated, ±0.05 eV per atom)

### Be2RuRh
Space group C2/m (No. 12), 8 atoms in the conventional cell
Cell: a = 7.259 Å, b = 2.653 Å, c = 4.726 Å, β = 100.96 °
Be ×4 at 0.2519 0.5000 0.7517; neighbours 3 Ru at 2.34–2.39 Å, 3 Rh at 2.35 Å
Ru ×2 at 0.5000 0.5000 0.5000; neighbours 6 Be at 2.34–2.39 Å, 2 Ru at 2.65 Å, 4 Rh at 2.71 Å
Rh ×2 at 0.5000 0.0000 0.0000; neighbours 6 Be at 2.35 Å, 2 Rh at 2.65 Å, 4 Ru at 2.71 Å
Volume 44.7 Å³ per formula unit, formation energy -0.61 eV per formula unit

### AgGdW2O8
Space group C2/m (No. 12), 48 atoms in the conventional cell
Cell: a = 9.933 Å, b = 10.732 Å, c = 7.226 Å, β = 127.14 °
Gd ×4 at 0.0000 0.6928 0.0000; neighbours 8 O at 2.31–2.50 Å
Ag ×4 at 0.1896 0.5000 0.5160; neighbours 4 O at 2.35–2.69 Å
W ×4 at 0.7069 0.5000 0.9693; neighbours 6 O at 1.77–2.13 Å
W ×4 at 0.0000 0.8349 0.5000; neighbours 6 O at 1.77–2.20 Å
O ×8 at 0.7243 0.6237 0.7537; neighbours 2 W at 1.89–2.13 Å, 1 Gd at 2.31 Å
O ×8 at 0.9496 0.7348 0.6440; neighbours 1 W at 1.77 Å, 1 Gd at 2.35 Å
O ×8 at 0.3279 0.3710 0.9109; neighbours 1 W at 1.77 Å, 1 Gd at 2.38 Å, 1 Ag at 2.69 Å
O ×4 at 0.4785 0.5000 0.6618; neighbours 3 W at 2.00–2.20 Å, 1 Ag at 2.39 Å
O ×4 at 0.0604 0.5000 0.8666; neighbours 1 W at 1.85 Å, 1 Ag at 2.35 Å, 2 Gd at 2.50 Å
Volume 153.5 Å³ per formula unit, formation energy -29.05 eV per formula unit